## Crystal structure (calculated, machine-learned potential, ±0.05 eV per atom)

Tb10B7C10
Space group C2/c (No. 15), 216 atoms in the conventional cell
Cell: a = 11.426 Å, b = 11.355 Å, c = 23.592 Å, β = 98.85 °
Tb ×8 at 0.7052 0.6871 0.9200; neighbours 5 C at 2.51–2.66 Å, 6 B at 2.66–3.00 Å, 10 Tb at 3.46–4.15 Å
Tb ×8 at 0.0753 0.3872 0.8182; neighbours 5 C at 2.29–2.62 Å, 3 B at 2.61–3.31 Å, 11 Tb at 3.41–4.71 Å
Tb ×8 at 0.1746 0.6775 0.8161; neighbours 6 C at 2.29–3.29 Å, 3 B at 2.59–3.32 Å, 11 Tb at 3.35–4.67 Å
Tb ×8 at 0.8962 0.8835 0.5782; neighbours 5 C at 2.55–2.66 Å, 6 B at 2.73–3.10 Å, 10 Tb at 3.52–4.22 Å
Tb ×8 at 0.8671 0.2124 0.3174; neighbours 6 C at 2.26–3.34 Å, 3 B at 2.61–3.35 Å, 11 Tb at 3.35–4.72 Å
Tb ×8 at 0.3032 0.5191 0.4247; neighbours 5 C at 2.55–2.58 Å, 6 B at 2.90–3.10 Å, 10 Tb at 3.50–4.15 Å
Tb ×8 at 0.9017 0.2912 0.9208; neighbours 5 C at 2.50–2.63 Å, 6 B at 2.68–3.03 Å, 10 Tb at 3.53–4.22 Å
Tb ×8 at 0.2347 0.4831 0.6989; neighbours 6 C at 2.55–2.71 Å, 4 B at 3.24–3.31 Å, 12 Tb at 3.65–3.81 Å
Tb ×8 at 0.9940 0.5841 0.5784; neighbours 5 C at 2.51–2.66 Å, 6 B at 2.67–3.10 Å, 10 Tb at 3.49–4.19 Å
Tb ×8 at 0.0364 0.0784 0.6835; neighbours 6 C at 2.34–3.26 Å, 3 B at 2.59–3.39 Å, 11 Tb at 3.37–4.71 Å
B ×8 at 0.2268 0.3008 0.4762; neighbours 1 C at 1.45 Å, 1 B at 1.64 Å, 6 Tb at 2.73–3.03 Å
B ×8 at 0.9203 0.2270 0.4791; neighbours 1 C at 1.51 Å, 1 B at 1.69 Å, 6 Tb at 2.79–3.00 Å
B ×4 at 0.0000 0.8853 0.7500; neighbours 2 C at 1.46 Å, 8 Tb at 2.61–3.32 Å
B ×4 at 0.0000 0.5788 0.7500; neighbours 2 C at 1.46 Å, 8 Tb at 2.59–3.35 Å
B ×8 at 0.1736 0.5073 0.5284; neighbours 1 C at 1.45 Å, 1 B at 1.75 Å, 6 Tb at 2.66–3.10 Å
B ×8 at 0.9692 0.1169 0.5248; neighbours 1 C at 1.42 Å, 1 B at 1.69 Å, 6 Tb at 2.67–3.10 Å
B ×8 at 0.1525 0.2360 0.7489; neighbours 2 C at 1.46 Å, 8 Tb at 2.59–3.39 Å
B ×8 at 0.1189 0.3792 0.9812; neighbours 1 C at 1.52 Å, 1 B at 1.75 Å, 6 Tb at 2.85–2.93 Å
C ×8 at 0.7294 0.4829 0.6846; neighbours 6 Tb at 2.45–2.71 Å
C ×8 at 0.0326 0.4163 0.1927; neighbours 1 B at 1.46 Å, 6 Tb at 2.54–3.29 Å
C ×8 at 0.8996 0.6170 0.0838; neighbours 1 B at 1.52 Å, 5 Tb at 2.29–2.55 Å
C ×8 at 0.2013 0.5136 0.0896; neighbours 1 B at 1.45 Å, 5 Tb at 2.50–2.59 Å
C ×8 at 0.8685 0.2834 0.8092; neighbours 1 B at 1.46 Å, 5 Tb at 2.55–2.62 Å
C ×8 at 0.7985 0.3162 0.0855; neighbours 1 B at 1.45 Å, 5 Tb at 2.29–2.58 Å
C ×8 at 0.9027 0.7800 0.9144; neighbours 1 B at 1.51 Å, 5 Tb at 2.26–2.58 Å
C ×8 at 0.0014 0.9166 0.4167; neighbours 1 B at 1.42 Å, 5 Tb at 2.34–2.63 Å
C ×8 at 0.1646 0.8167 0.3059; neighbours 1 B at 1.46 Å, 6 Tb at 2.56–3.26 Å
C ×8 at 0.9326 0.1181 0.1921; neighbours 1 B at 1.46 Å, 6 Tb at 2.55–3.34 Å
Volume 378.0 Å³ per formula unit, formation energy -14.55 eV per formula unit